Isostructural Mg14TiA, A = Cr, Mo and W, Amm2 (No. 38) (computed, machine-learned potential, ±0.05 eV per atom)

compound: Mg14TiCr, Mg14TiMo, Mg14TiW
a (Å): 10.081, 10.058, 10.059
b (Å): 6.264, 6.084, 6.067
c (Å): 10.943, 11.030, 11.019
formation energy (eV per formula unit): 1.66, 2.11, 2.74

Relaxed crystal structure (±0.03 eV/atom)

LiMnTiO4
Space group P4_3 (No. 78), 28 atoms in the conventional cell
Cell: a = 6.173 Å, c = 7.015 Å
Li ×4; neighbours 6 O at 1.95–2.25 Å
Ti ×4; neighbours 6 O at 1.77–2.19 Å, 1 Mn at 2.85 Å
Mn ×4; neighbours 6 O at 1.87–2.30 Å, 1 Ti at 2.85 Å
O ×4; neighbours 1 Ti at 1.77 Å, 2 Li at 1.95–1.99 Å, 1 Mn at 2.06 Å
O ×4; neighbours 2 Mn at 1.87–2.25 Å, 1 Ti at 1.97 Å, 2 Li at 2.05–2.19 Å
O ×4; neighbours 2 Mn at 1.87–2.30 Å, 2 Ti at 2.03–2.19 Å, 1 Li at 2.25 Å
O ×4; neighbours 2 Ti at 1.88–1.99 Å, 1 Mn at 2.04 Å, 1 Li at 2.19 Å
Volume 66.8 Å³ per formula unit, formation energy -2.607 eV/atom

Crystal structures of Li4Mn3TiO8 (±2 kcal/mol)

A) P1, 179.9 Å³ per formula unit, relative energy 32.9 kcal/mol
   Li: 4 O at 1.94–2.03 Å
   Ti: 4 O at 1.82–1.83 Å
   Mn: 4 O at 1.77–2.06 Å
   O: 0 to 1 Ti at 1.82–1.83 Å, 2 Li at 1.94–2.03 Å, 1 to 2 Mn at 1.77–2.06 Å
B) P-1, 147.5 Å³ per formula unit, relative energy 0.0 kcal/mol
   Li: 6 O at 1.98–2.39 Å
   Ti: 6 O at 1.87–2.04 Å
   Mn: 6 O at 1.90–2.24 Å
   O: 0 to 1 Ti at 1.87–2.04 Å, 3 Li at 1.98–2.39 Å, 2 to 3 Mn at 1.90–2.24 Å